Polymorphs of LiNiP3O9 (calculated, ±2 kcal/mol)

A) P-1, 163.9 Å³ per formula unit, relative energy 5.0 kcal/mol
   Li: 4 to 5 O at 1.96–2.36 Å
   Ni: 6 O at 1.97–2.12 Å
   P: 4 O at 1.46–1.60 Å
   O: 1 to 2 P at 1.46–1.60 Å, 0 to 2 Ni at 1.97–2.12 Å, 0 to 3 Li at 1.96–2.36 Å
B) P2_12_12_1, 149.1 Å³ per formula unit, relative energy 0.0 kcal/mol
   Li: 6 O at 1.99–2.33 Å
   Ni: 6 O at 2.02–2.08 Å
   P: 4 O at 1.48–1.60 Å
   O: 1 to 2 P at 1.48–1.60 Å, 0 to 1 Li at 1.99–2.33 Å, 0 to 1 Ni at 2.02–2.08 Å
C) Pnma, 189.0 Å³ per formula unit, relative energy 24.8 kcal/mol
   Li: 3 O at 1.89–1.98 Å
   Ni: 6 O at 1.99–2.12 Å
   P: 4 O at 1.46–1.60 Å
   O: 1 to 2 P at 1.46–1.60 Å, 0 to 1 Ni at 1.99–2.12 Å, 0 to 1 Li at 1.89–1.98 Å
D) P-1, 149.9 Å³ per formula unit, relative energy 10.3 kcal/mol
   Li: 6 O at 1.88–2.43 Å
   Ni: 6 O at 1.95–2.15 Å
   P: 4 O at 1.46–1.61 Å
   O: 1 to 2 P at 1.46–1.61 Å, 0 to 2 Ni at 1.95–2.15 Å, 0 to 2 Li at 1.88–2.43 Å

Polymorphs of LiNiP4O12 (±3 kcal/mol)

A) P2_1/c, 222.2 Å³ per formula unit, relative energy 0.0 kcal/mol; a = 8.726 Å, b = 12.402 Å, c = 8.214 Å, β = 91.0 °
   Li: 4 O at 1.88–2.04 Å
   Ni: 6 O at 1.84–2.04 Å
   P: 4 O at 1.46–1.61 Å
   O: 1 to 2 P at 1.46–1.61 Å, 0 to 1 Ni at 1.84–2.04 Å, 0 to 1 Li at 1.88–2.04 Å

B) P-1, 202.0 Å³ per formula unit, relative energy 23.5 kcal/mol; a = 7.125 Å, b = 7.872 Å, c = 9.100 Å, α = 115.4 °, β = 90.6 °, γ = 115.6 °
   Li: 5 O at 1.92–2.23 Å
   Ni: 6 O at 1.83–2.06 Å
   P: 4 O at 1.46–1.60 Å
   O: 1 to 2 P at 1.46–1.60 Å, 0 to 1 Ni at 1.83–2.06 Å, 0 to 1 Li at 1.92–2.23 Å

C) P2_1/c, 210.5 Å³ per formula unit, relative energy 27.8 kcal/mol; a = 7.445 Å, b = 8.591 Å, c = 14.311 Å, β = 113.1 °
   Li: 3 O at 1.84–2.01 Å
   Ni: 6 O at 1.83–2.10 Å
   P: 4 O at 1.45–1.63 Å
   O: 1 to 2 P at 1.45–1.63 Å, 0 to 2 Li at 1.84–2.01 Å, 0 to 1 Ni at 1.83–2.10 Å

D) P2_12_12_1, 209.6 Å³ per formula unit, relative energy 26.4 kcal/mol; a = 9.080 Å, b = 9.190 Å, c = 10.045 Å
   Li: 4 O at 2.00–2.15 Å
   Ni: 6 O at 2.01–2.12 Å
   P: 4 O at 1.46–1.63 Å
   O: 1 to 2 P at 1.46–1.63 Å, 0 to 1 Li at 2.00–2.15 Å, 0 to 1 Ni at 2.01–2.12 Å